# Crystal structure (calculated, ±0.7 kcal/mol per atom)

Mn6O7F5
Space group P1 (No. 1), 18 atoms in the conventional cell
Cell: a = 4.617 Å, b = 5.447 Å, c = 7.535 Å, α = 85.24 °, β = 87.16 °, γ = 86.58 °
Mn ×1 at 0.4710 0.4836 0.9925; neighbours 5 O at 1.87–1.92 Å, 1 F at 2.12 Å
Mn ×1 at 0.5103 0.8273 0.6708; neighbours 3 O at 1.90–1.93 Å, 3 F at 1.99–2.02 Å
Mn ×1 at 0.5304 0.1775 0.3285; neighbours 4 O at 1.90–2.08 Å, 2 F at 2.02–2.27 Å
Mn ×1 at 0.9951 0.3534 0.6738; neighbours 3 O at 1.85–1.95 Å, 3 F at 1.98–2.04 Å
Mn ×1 at 0.9807 0.6501 0.3342; neighbours 3 O at 1.83–1.96 Å, 3 F at 1.95–2.11 Å
Mn ×1 at 0.0116 0.0076 0.9983; neighbours 3 O at 1.90–1.94 Å, 3 F at 2.03 Å
O ×1 at 0.8246 0.3766 0.4515; neighbours 3 Mn at 1.83–2.08 Å
O ×1 at 0.6944 0.2021 0.0916; neighbours 3 Mn at 1.90–1.92 Å
O ×1 at 0.6830 0.5288 0.7753; neighbours 3 Mn at 1.85–1.90 Å
O ×1 at 0.6905 0.8692 0.4360; neighbours 3 Mn at 1.92 Å
O ×1 at 0.3064 0.4563 0.2270; neighbours 3 Mn at 1.89–1.96 Å
O ×1 at 0.3050 0.7928 0.8995; neighbours 3 Mn at 1.90–1.93 Å
O ×1 at 0.1988 0.2992 0.8955; neighbours 3 Mn at 1.87–1.95 Å
F ×1 at 0.8154 0.0285 0.7607; neighbours 3 Mn at 2.01–2.04 Å
F ×1 at 0.7889 0.7029 0.0846; neighbours 3 Mn at 2.05–2.12 Å
F ×1 at 0.3146 0.1468 0.5683; neighbours 3 Mn at 1.98–2.02 Å
F ×1 at 0.2007 0.6525 0.5679; neighbours 3 Mn at 1.99–2.08 Å
F ×1 at 0.1785 0.9452 0.2437; neighbours 3 Mn at 1.95–2.27 Å
Volume 188.3 Å³ per formula unit, formation energy -925 kcal/mol